Relaxed crystal structure (calculated, machine-learned potential, ±0.05 eV per atom)

### Pr5Sn3
Space group I4/mcm (No. 140), 32 atoms in the conventional cell
Cell: a = 12.462 Å, c = 6.103 Å
Pr ×16 at 0.2191 0.9164 0.5000; neighbours 6 Sn at 3.27–3.53 Å, 9 Pr at 3.48–4.13 Å
Pr ×4 at 0.5000 0.0000 0.2500; neighbours 10 Pr at 3.05–3.96 Å, 4 Sn at 3.22 Å
Sn ×8 at 0.3391 0.1609 0.5000; neighbours 10 Pr at 3.22–3.53 Å
Sn ×4 at 0.0000 0.0000 0.7500; neighbours 2 Sn at 3.05 Å, 8 Pr at 3.30 Å
Volume 237.0 Å³ per formula unit, formation energy −6.79 eV per formula unit
Same arrangement of atoms: Sm5Tl3, Ho5In3, V5Si3, V5As3